# Crystal structures (computed, from a machine-learned potential, ±1.5 kcal/mol per atom)

### BaMg6Ni
Space group Amm2 (No. 38), 16 atoms in the conventional cell
Cell: a = 4.906 Å, b = 5.975 Å, c = 14.131 Å
Ba ×2 at 0.5000 0.5000 0.2057; neighbours 2 Ni at 3.42 Å, 14 Mg at 3.45–4.05 Å, 2 Ba at 4.91 Å
Mg ×4 at 0.5000 0.2429 0.4435; neighbours 1 Ni at 2.55 Å, 6 Mg at 2.90–3.08 Å, 2 Ba at 3.69–3.98 Å
Mg ×4 at 0.0000 0.7637 0.0751; neighbours 6 Mg at 2.82–3.37 Å, 2 Ni at 2.84 Å, 2 Ba at 3.45 Å
Mg ×2 at 0.0000 0.0000 0.2918; neighbours 4 Mg at 3.22–3.37 Å, 4 Ba at 4.05 Å
Mg ×2 at 0.0000 0.5000 0.3778; neighbours 8 Mg at 3.04–3.22 Å, 2 Ba at 3.45 Å
Ni ×2 at 0.5000 0.0000 0.0877; neighbours 6 Mg at 2.55–2.84 Å, 2 Ba at 3.42 Å
Volume 207.1 Å³ per formula unit, formation energy 18 kcal/mol

---

### LuSi3
Space group P4mm (No. 99), 4 atoms in the conventional cell
Cell: a = 3.936 Å, c = 4.455 Å
Lu ×1 at 0.5000 0.5000 0.9451; neighbours 12 Si at 2.89–3.05 Å, 6 Lu at 3.94–4.46 Å
Si ×2 at 0.5000 0.0000 0.4675; neighbours 2 Si at 2.50 Å, 4 Lu at 2.90–3.05 Å
Si ×1 at 0.0000 0.0000 0.1203; neighbours 4 Si at 2.50 Å, 4 Lu at 2.89 Å
Volume 69.0 Å³ per formula unit, formation energy -18 kcal/mol

---

### Th3Co3Sb4
Space group I-43d (No. 220), 40 atoms in the conventional cell
Cell: a = 9.540 Å
Th ×12 at 0.1250 0.5000 0.2500; neighbours 4 Co at 2.92 Å, 8 Sb at 3.26–3.35 Å, 8 Th at 4.46 Å
Co ×12 at 0.0000 0.7500 0.1250; neighbours 4 Sb at 2.65 Å, 4 Th at 2.92 Å
Sb ×16 at 0.8292 0.3292 0.1708; neighbours 3 Co at 2.65 Å, 6 Th at 3.26–3.35 Å
Volume 217.1 Å³ per formula unit, formation energy -194 kcal/mol
Same arrangement of atoms: U3Cu3Sb4, Pr3Pt3Sb4, Gd3Cu3Sb4, Ce3Pd3Bi4

---

### BaCaNdSbO6
Space group C2/c (No. 15), 40 atoms in the conventional cell
Cell: a = 8.342 Å, b = 8.322 Å, c = 8.419 Å, β = 90.05 °
Ba ×4 at 0.0000 0.4853 0.7500; neighbours 10 O at 2.70–3.11 Å
Ca ×4 at 0.0000 0.9838 0.7500; neighbours 6 O at 2.40–3.00 Å
Nd ×4 at 0.2500 0.2500 0.0000; neighbours 6 O at 2.26–2.36 Å
Sb ×4 at 0.7500 0.2500 0.0000; neighbours 6 O at 1.97–2.01 Å
O ×8 at 0.0220 0.8006 0.0564; neighbours 1 Sb at 2.01 Å, 1 Nd at 2.36 Å, 2 Ca at 2.43–3.00 Å, 1 Ba at 2.89 Å
O ×8 at 0.7963 0.5181 0.5021; neighbours 1 Sb at 1.97 Å, 1 Nd at 2.26 Å, 2 Ba at 2.70–2.72 Å
O ×8 at 0.1946 0.7719 0.7699; neighbours 1 Sb at 2.00 Å, 1 Nd at 2.33 Å, 1 Ca at 2.40 Å, 2 Ba at 2.89–3.11 Å
Volume 146.1 Å³ per formula unit, formation energy -674 kcal/mol

# Crystal structures (±5 kJ/mol per atom)

AlInSb2
Space group P-4m2 (No. 115), 4 atoms in the conventional cell
Cell: a = 4.451 Å, c = 6.286 Å
Al ×1; neighbours 4 Sb at 2.67 Å
In ×1; neighbours 4 Sb at 2.78 Å
Sb ×2; neighbours 2 Al at 2.67 Å, 2 In at 2.78 Å
Volume 124.5 Å³ per formula unit, formation energy -86 kJ/mol
Same arrangement of atoms: ZnSnAs2, ZnSnSb2, ZnGeAs2, CdHgSe2

---

Cu2MnSe2
Space group F-43m (No. 216), 80 atoms in the conventional cell
Cell: a = 11.349 Å
Mn ×16; neighbours 3 Cu at 2.58 Å, 6 Se at 2.77–2.81 Å
Cu ×24; neighbours 4 Se at 2.41–2.58 Å, 2 Mn at 2.58 Å
Cu ×4; neighbours 4 Se at 2.48 Å
Cu ×4; neighbours 4 Se at 2.61 Å
Se ×16; neighbours 4 Cu at 2.48–2.58 Å, 3 Mn at 2.81 Å
Se ×16; neighbours 4 Cu at 2.41–2.61 Å, 3 Mn at 2.77 Å
Volume 91.3 Å³ per formula unit, formation energy -228 kJ/mol

---

W2MnB2
Space group P4/mbm (No. 127), 10 atoms in the conventional cell
Cell: a = 5.783 Å, c = 3.158 Å
Mn ×2; neighbours 4 B at 2.33 Å, 8 W at 2.65 Å, 2 Mn at 3.16 Å
B ×4; neighbours 1 B at 1.85 Å, 6 W at 2.32–2.34 Å, 2 Mn at 2.33 Å
W ×4; neighbours 6 B at 2.32–2.34 Å, 4 Mn at 2.65 Å, 7 W at 2.91–3.16 Å
Volume 52.8 Å³ per formula unit, formation energy -189 kJ/mol
Same arrangement of atoms: TaMo2B2

---

NiLa4S7
Space group P6_3 (No. 173), 24 atoms in the conventional cell
Cell: a = 9.913 Å, c = 6.839 Å
La ×6; neighbours 7 S at 2.73–3.18 Å
La ×2; neighbours 4 S at 2.66–2.74 Å
Ni ×2; neighbours 6 S at 2.47–2.67 Å
S ×6; neighbours 2 Ni at 2.47–2.67 Å, 3 La at 2.86–3.00 Å
S ×6; neighbours 4 La at 2.74–3.18 Å
S ×2; neighbours 4 La at 2.66–2.73 Å
Volume 291.0 Å³ per formula unit, formation energy -2313 kJ/mol